Crystal structures (calculated, ±5 kJ/mol per atom)

### Li2FeGeS4
Space group Pc (No. 7), 16 atoms in the conventional cell
Cell: a = 6.220 Å, b = 6.594 Å, c = 9.928 Å, β = 128.54 °
Li ×2 at 0.3834 0.6718 0.8691; neighbours 4 S at 2.38–2.41 Å
Li ×2 at 0.1359 0.8455 0.1164; neighbours 4 S at 2.40–2.45 Å
Fe ×2 at 0.8761 0.3246 0.8601; neighbours 4 S at 2.33–2.37 Å
Ge ×2 at 0.6296 0.8229 0.6163; neighbours 4 S at 2.21 Å
S ×2 at 0.7479 0.8595 0.1183; neighbours 1 Ge at 2.22 Å, 1 Fe at 2.34 Å, 2 Li at 2.41–2.43 Å
S ×2 at 0.9789 0.6676 0.8520; neighbours 1 Ge at 2.22 Å, 1 Fe at 2.36 Å, 2 Li at 2.41–2.45 Å
S ×2 at 0.2692 0.8147 0.6116; neighbours 1 Ge at 2.21 Å, 1 Fe at 2.33 Å, 2 Li at 2.38–2.40 Å
S ×2 at 0.5159 0.3250 0.8801; neighbours 1 Ge at 2.21 Å, 1 Fe at 2.37 Å, 2 Li at 2.41–2.45 Å
Volume 159.3 Å³ per formula unit, formation energy -734 kJ/mol

### LuFe4Ge2
Space group Pnnm (No. 58), 14 atoms in the conventional cell
Cell: a = 6.637 Å, b = 7.551 Å, c = 4.023 Å
Lu ×2 at 0.0000 0.0000 0.0000; neighbours 6 Ge at 2.92–2.94 Å, 14 Fe at 3.01–3.93 Å, 2 Lu at 4.02 Å
Fe ×4 at 0.3572 0.8785 0.5000; neighbours 4 Ge at 2.44–2.70 Å, 6 Fe at 2.46–2.92 Å, 3 Lu at 3.01–3.24 Å
Fe ×4 at 0.0675 0.6508 0.5000; neighbours 3 Ge at 2.39 Å, 6 Fe at 2.45–2.92 Å, 4 Lu at 3.09–3.93 Å
Ge ×4 at 0.7569 0.8136 0.5000; neighbours 7 Fe at 2.39–2.70 Å, 3 Lu at 2.92–2.94 Å
Volume 100.8 Å³ per formula unit, formation energy -211 kJ/mol

Crystal structures (±1.2 kcal/mol per atom)

LuFe6Ge6
Space group P6/mmm (No. 191), 13 atoms in the conventional cell
Cell: a = 5.077 Å, c = 8.091 Å
Lu ×1 at 0.0000 0.0000 0.0000; neighbours 8 Ge at 2.79–2.93 Å, 12 Fe at 3.25 Å
Fe ×6 at 0.0000 0.5000 0.2499; neighbours 6 Ge at 2.50–2.65 Å, 4 Fe at 2.54 Å, 2 Lu at 3.25 Å
Ge ×2 at 0.0000 0.0000 0.3454; neighbours 1 Ge at 2.50 Å, 6 Fe at 2.65 Å, 1 Lu at 2.79 Å
Ge ×2 at 0.6667 0.3333 0.5000; neighbours 6 Fe at 2.50 Å
Ge ×2 at 0.6667 0.3333 0.0000; neighbours 6 Fe at 2.50 Å, 3 Lu at 2.93 Å
Volume 180.6 Å³ per formula unit, formation energy −79 kcal/mol

Lu4FeGe8
Space group Pmm2 (No. 25), 13 atoms in the conventional cell
Cell: a = 3.917 Å, b = 4.037 Å, c = 15.458 Å
Lu ×1 at 0.0000 0.5000 0.0980; neighbours 10 Ge at 2.88–3.15 Å, 1 Fe at 3.27 Å, 6 Lu at 3.68–4.04 Å
Lu ×1 at 0.0000 0.0000 0.6075; neighbours 10 Ge at 2.89–3.07 Å, 6 Lu at 3.80–4.04 Å
Lu ×1 at 0.5000 0.0000 0.3971; neighbours 10 Ge at 2.97–3.29 Å, 4 Fe at 3.12 Å, 6 Lu at 3.80–4.04 Å
Lu ×1 at 0.5000 0.5000 0.8968; neighbours 10 Ge at 2.90–3.15 Å, 6 Lu at 3.68–4.04 Å
Fe ×1 at 0.0000 0.5000 0.3094; neighbours 5 Ge at 2.28–2.31 Å, 5 Lu at 3.12–3.27 Å
Ge ×1 at 0.0000 0.5000 0.4581; neighbours 1 Fe at 2.30 Å, 2 Ge at 2.57 Å, 6 Lu at 2.97–3.07 Å
Ge ×1 at 0.0000 0.0000 0.9418; neighbours 2 Ge at 2.61 Å, 6 Lu at 2.90–3.15 Å
Ge ×1 at 0.5000 0.0000 0.0535; neighbours 2 Ge at 2.61 Å, 6 Lu at 2.90–3.15 Å
Ge ×1 at 0.5000 0.5000 0.5654; neighbours 2 Ge at 2.57 Å, 6 Lu at 2.89–3.29 Å
Ge ×1 at 0.0000 0.0000 0.2365; neighbours 2 Fe at 2.31 Å, 4 Ge at 2.81 Å, 4 Lu at 2.94–3.16 Å
Ge ×1 at 0.0000 0.5000 0.7501; neighbours 4 Ge at 2.81 Å, 4 Lu at 2.99 Å
Ge ×1 at 0.5000 0.5000 0.2344; neighbours 2 Fe at 2.28 Å, 4 Ge at 2.81 Å, 4 Lu at 2.88–3.23 Å
Ge ×1 at 0.5000 0.0000 0.7544; neighbours 4 Ge at 2.81 Å, 4 Lu at 2.99 Å
Volume 244.4 Å³ per formula unit, formation energy −173 kcal/mol